## Crystal structure (calculated, ±3 kJ/mol per atom)

### SrNi2La3O8
Space group Amm2 (No. 38), 28 atoms in the conventional cell
Cell: a = 5.372 Å, b = 5.357 Å, c = 12.648 Å
Sr ×2 at 0.5000 0.0000 0.6409; neighbours 9 O at 2.46–2.72 Å
La ×2 at 0.0000 0.5000 0.6365; neighbours 9 O at 2.36–2.73 Å
La ×2 at 0.0000 0.0000 0.8599; neighbours 9 O at 2.36–2.72 Å
La ×2 at 0.5000 0.5000 0.8630; neighbours 9 O at 2.40–2.73 Å
Ni ×2 at 0.0000 0.0000 0.5044; neighbours 6 O at 1.85–2.30 Å
Ni ×2 at 0.5000 0.5000 0.5037; neighbours 6 O at 1.95–2.15 Å
O ×2 at 0.0000 0.5000 0.8228; neighbours 1 Ni at 2.30 Å, 5 La at 2.36–2.73 Å
O ×2 at 0.5000 0.0000 0.8350; neighbours 1 Ni at 2.13 Å, 1 Sr at 2.46 Å, 4 La at 2.70 Å
O ×2 at 0.5000 0.5000 0.6734; neighbours 1 Ni at 2.15 Å, 3 La at 2.40–2.73 Å, 2 Sr at 2.71 Å
O ×2 at 0.0000 0.0000 0.6729; neighbours 1 Ni at 2.13 Å, 3 La at 2.36–2.72 Å, 2 Sr at 2.72 Å
O ×8 at 0.7593 0.7470 0.9969; neighbours 2 Ni at 1.85–1.95 Å, 3 La at 2.55–2.57 Å, 1 Sr at 2.65 Å
Volume 182.0 Å³ per formula unit, formation energy -3871 kJ/mol